## Relaxed crystal structures (computed, machine-learned potential, ±0.05 eV per atom)

### Nd6Cd5Si7
Space group Cm (No. 8), 36 atoms in the conventional cell
Cell: a = 10.884 Å, b = 4.276 Å, c = 17.456 Å, β = 103.19 °
Nd ×2 at 0.9351 0.5000 0.0745; neighbours 9 Si at 3.07–3.48 Å, 3 Cd at 3.20–3.54 Å, 8 Nd at 3.85–4.42 Å
Nd ×2 at 0.2161 0.5000 0.7271; neighbours 5 Si at 3.01–3.17 Å, 6 Cd at 3.31–3.54 Å, 6 Nd at 3.68–4.28 Å
Nd ×2 at 0.9970 0.0000 0.3958; neighbours 5 Si at 3.00–3.21 Å, 6 Cd at 3.15–3.45 Å, 6 Nd at 3.83–4.28 Å
Nd ×2 at 0.7243 0.5000 0.2513; neighbours 4 Cd at 3.12–3.68 Å, 8 Si at 3.15–3.22 Å, 8 Nd at 3.91–4.42 Å
Nd ×2 at 0.1732 0.5000 0.9420; neighbours 6 Si at 2.92–3.17 Å, 5 Cd at 3.24–3.50 Å, 6 Nd at 3.85–4.28 Å
Nd ×2 at 0.9543 0.0000 0.6077; neighbours 5 Si at 3.02–3.17 Å, 6 Cd at 3.33–3.53 Å, 6 Nd at 3.68–4.28 Å
Cd ×2 at 0.3465 0.0000 0.8665; neighbours 3 Si at 2.73–2.82 Å, 3 Cd at 3.20–3.37 Å, 6 Nd at 3.31–3.54 Å
Cd ×2 at 0.1258 0.5000 0.5277; neighbours 3 Si at 2.71–2.90 Å, 6 Nd at 3.22–3.53 Å, 3 Cd at 3.26–3.34 Å
Cd ×2 at 0.9299 0.0000 0.2104; neighbours 3 Si at 2.47–2.54 Å, 6 Nd at 3.12–3.29 Å
Cd ×2 at 0.0456 0.0000 0.8075; neighbours 3 Si at 2.71–2.84 Å, 3 Cd at 3.20–3.37 Å, 6 Nd at 3.24–3.54 Å
Cd ×2 at 0.8196 0.5000 0.4673; neighbours 3 Si at 2.72–2.82 Å, 3 Cd at 3.26–3.34 Å, 6 Nd at 3.31–3.68 Å
Si ×2 at 0.7246 0.0000 0.1136; neighbours 2 Si at 2.40 Å, 1 Cd at 2.47 Å, 6 Nd at 2.92–3.32 Å
Si ×2 at 0.9309 0.5000 0.7253; neighbours 1 Si at 2.55 Å, 3 Cd at 2.71–2.82 Å, 5 Nd at 3.02–3.17 Å
Si ×2 at 0.7103 0.0000 0.3819; neighbours 1 Si at 2.40 Å, 3 Cd at 2.72–2.90 Å, 5 Nd at 3.07–3.21 Å
Si ×2 at 0.6447 0.5000 0.0622; neighbours 3 Si at 2.40–2.45 Å, 6 Nd at 3.06–3.22 Å
Si ×2 at 0.4619 0.5000 0.9501; neighbours 1 Si at 2.45 Å, 3 Cd at 2.73–2.84 Å, 5 Nd at 3.11–3.17 Å
Si ×2 at 0.2397 0.0000 0.6098; neighbours 1 Si at 2.55 Å, 3 Cd at 2.71–2.82 Å, 5 Nd at 3.01–3.17 Å
Si ×2 at 0.0210 0.5000 0.2792; neighbours 1 Si at 2.40 Å, 2 Cd at 2.54 Å, 6 Nd at 3.00–3.48 Å
Volume 395.5 Å³ per formula unit, formation energy -9.90 eV per formula unit

### KMoCl4O
Space group P2_1/c (No. 14), 56 atoms in the conventional cell
Cell: a = 6.492 Å, b = 8.976 Å, c = 23.048 Å, β = 92.48 °
K ×4 at 0.2527 0.4870 0.2363; neighbours 2 O at 2.89–3.02 Å, 8 Cl at 3.11–3.96 Å
K ×4 at 0.3174 0.2832 0.4662; neighbours 10 Cl at 3.20–3.72 Å
Mo ×4 at 0.7755 0.9808 0.8639; neighbours 1 O at 1.65 Å, 5 Cl at 2.35–2.95 Å
Mo ×4 at 0.7285 0.3873 0.1203; neighbours 1 O at 1.65 Å, 5 Cl at 2.34–2.92 Å
Cl ×4 at 0.2619 0.5687 0.9797; neighbours 1 Mo at 2.34 Å, 2 K at 3.20–3.52 Å
Cl ×4 at 0.6179 0.3617 0.5964; neighbours 2 Mo at 2.40–2.95 Å, 2 K at 3.53–3.58 Å
Cl ×4 at 0.1534 0.8019 0.2875; neighbours 1 Mo at 2.36 Å, 2 K at 3.14 Å
Cl ×4 at 0.9428 0.5981 0.1340; neighbours 1 Mo at 2.36 Å, 2 K at 3.19–3.26 Å
Cl ×4 at 0.2211 0.9259 0.0404; neighbours 1 Mo at 2.36 Å, 3 K at 3.20–3.72 Å
Cl ×4 at 0.3424 0.3549 0.7205; neighbours 1 Mo at 2.35 Å, 2 K at 3.11–3.15 Å
Cl ×4 at 0.1236 0.2530 0.0934; neighbours 2 Mo at 2.40–2.92 Å, 2 K at 3.26–3.96 Å
Cl ×4 at 0.5442 0.1756 0.8396; neighbours 1 Mo at 2.36 Å, 3 K at 3.32–3.76 Å
O ×4 at 0.0018 0.9560 0.1580; neighbours 1 Mo at 1.65 Å, 1 K at 3.02 Å
O ×4 at 0.4965 0.5409 0.8635; neighbours 1 Mo at 1.65 Å, 1 K at 2.89 Å
Volume 167.7 Å³ per formula unit, formation energy -11.29 eV per formula unit

### Cs2PtSb2
Space group Cmcm (No. 63), 20 atoms in the conventional cell
Cell: a = 7.340 Å, b = 14.971 Å, c = 6.763 Å
Cs ×4 at 0.5000 0.3966 0.2500; neighbours 8 Sb at 3.79–4.66 Å, 7 Cs at 3.93–6.07 Å, 4 Pt at 4.33 Å
Cs ×4 at 0.0000 0.3019 0.2500; neighbours 2 Pt at 3.41 Å, 8 Sb at 3.78–4.67 Å, 9 Cs at 3.93–6.07 Å
Sb ×8 at 0.3092 0.0996 0.2500; neighbours 2 Pt at 2.65 Å, 1 Sb at 2.80 Å, 8 Cs at 3.78–4.67 Å
Pt ×4 at 0.0000 0.5000 0.5000; neighbours 4 Sb at 2.65 Å, 2 Pt at 3.38 Å, 6 Cs at 3.41–4.33 Å
Volume 185.8 Å³ per formula unit, formation energy -2.71 eV per formula unit

### BaWO2
Space group C2 (No. 5), 32 atoms in the conventional cell
Cell: a = 8.826 Å, b = 9.209 Å, c = 7.395 Å, β = 120.97 °
Ba ×4 at 0.7475 0.3835 0.6618; neighbours 7 O at 2.52–3.01 Å
Ba ×4 at 0.0314 0.6231 0.7709; neighbours 6 O at 2.53–2.80 Å
W ×4 at 0.3408 0.4030 0.8770; neighbours 5 O at 2.09–2.44 Å, 3 W at 2.44–2.76 Å
W ×4 at 0.0334 0.1261 0.8442; neighbours 4 O at 2.03–2.18 Å, 3 W at 2.66–2.76 Å
O ×4 at 0.0246 0.8978 0.7781; neighbours 3 W at 2.09–2.19 Å, 3 Ba at 2.52–2.89 Å
O ×4 at 0.2581 0.5670 0.6317; neighbours 2 W at 2.18 Å, 4 Ba at 2.73–2.93 Å
O ×4 at 0.2431 0.6469 0.1689; neighbours 2 W at 2.03–2.44 Å, 3 Ba at 2.56–2.71 Å
O ×4 at 0.0921 0.3527 0.8697; neighbours 2 W at 2.13–2.22 Å, 3 Ba at 2.57–3.01 Å
Volume 64.4 Å³ per formula unit, formation energy -6.76 eV per formula unit